# Crystal structures (calculated, machine-learned potential, ±0.7 kcal/mol per atom)

### Ca2WSbO6
Space group Pc (No. 7), 20 atoms in the conventional cell
Cell: a = 5.570 Å, b = 6.030 Å, c = 9.842 Å, β = 124.08 °
Ca ×2 at 0.2870 0.2400 0.2860; neighbours 6 O at 2.27–2.54 Å
Ca ×2 at 0.7906 0.7027 0.2853; neighbours 6 O at 2.28–2.43 Å
Sb ×2 at 0.0408 0.2222 0.5404; neighbours 3 O at 1.99–2.02 Å
W ×2 at 0.5039 0.2188 0.0026; neighbours 6 O at 1.82–2.21 Å
O ×2 at 0.3949 0.8910 0.0532; neighbours 1 Sb at 2.02 Å, 1 W at 2.21 Å, 2 Ca at 2.39–2.48 Å
O ×2 at 0.5476 0.5578 0.3889; neighbours 1 W at 1.85 Å, 2 Ca at 2.27 Å
O ×2 at 0.7310 0.0091 0.9362; neighbours 1 Sb at 2.00 Å, 1 W at 2.13 Å, 2 Ca at 2.43–2.54 Å
O ×2 at 0.2353 0.6874 0.5404; neighbours 1 W at 1.82 Å, 2 Ca at 2.31–2.34 Å
O ×2 at 0.1424 0.8777 0.2592; neighbours 1 Sb at 1.99 Å, 1 W at 2.17 Å, 2 Ca at 2.29–2.36 Å
O ×2 at 0.8266 0.3290 0.2079; neighbours 1 W at 1.92 Å, 2 Ca at 2.29–2.42 Å
Volume 136.9 Å³ per formula unit, formation energy -564 kcal/mol

### Ca2YSbO5
Space group Cc (No. 9), 36 atoms in the conventional cell
Cell: a = 16.816 Å, b = 6.618 Å, c = 5.872 Å, β = 109.46 °
Ca ×4 at 0.3666 0.7080 0.6394; neighbours 6 O at 2.31–2.51 Å
Ca ×4 at 0.1074 0.1621 0.8025; neighbours 4 O at 2.19–2.35 Å
Y ×4 at 0.4796 0.1563 0.6908; neighbours 6 O at 2.09–2.76 Å
Sb ×4 at 0.2722 0.7996 0.0735; neighbours 3 O at 1.93–1.99 Å
O ×4 at 0.0058 0.6483 0.3481; neighbours 2 Y at 2.20 Å, 2 Ca at 2.21–2.44 Å
O ×4 at 0.3652 0.6299 0.0380; neighbours 1 Sb at 1.99 Å, 2 Ca at 2.31–2.41 Å, 1 Y at 2.32 Å
O ×4 at 0.0656 0.8638 0.9077; neighbours 1 Y at 2.09 Å, 2 Ca at 2.19–2.25 Å
O ×4 at 0.2371 0.6886 0.3286; neighbours 1 Sb at 1.93 Å, 2 Ca at 2.33–2.35 Å
O ×4 at 0.3634 0.9494 0.3177; neighbours 1 Sb at 1.98 Å, 2 Y at 2.42–2.76 Å, 2 Ca at 2.46–2.51 Å
Volume 154.0 Å³ per formula unit, formation energy -592 kcal/mol

# Crystal structures (±3 kJ/mol per atom)

CaScO3
Space group Pm-3m (No. 221), 5 atoms in the conventional cell
Cell: a = 4.057 Å
Ca ×1 at 0.0000 0.0000 0.0000
Sc ×1 at 0.5000 0.5000 0.5000
O ×3 at 0.5000 0.5000 0.0000
Volume 66.8 Å³ per formula unit, formation energy -1390 kJ/mol
Same arrangement of atoms: RbGeI3, LiLaO3, SrScO3, PdSiO3

CaSc2O4
Space group Pnma (No. 62), 28 atoms in the conventional cell
Cell: a = 9.420 Å, b = 3.129 Å, c = 11.075 Å
Ca ×4 at 0.2560 0.2500 0.8471
Sc ×4 at 0.5805 0.7500 0.8933
Sc ×4 at 0.9306 0.2500 0.8874
O ×4 at 0.5803 0.7500 0.5756
O ×4 at 0.4782 0.7500 0.2159
O ×4 at 0.8766 0.7500 0.5236
O ×4 at 0.7075 0.2500 0.3285
Volume 81.6 Å³ per formula unit, formation energy -2571 kJ/mol

Ca3Sc2Si3O12
Space group Ia-3d (No. 230), 160 atoms in the conventional cell
Cell: a = 12.202 Å
Ca ×24 at 0.8750 0.5000 0.2500
Sc ×16 at 0.5000 0.5000 0.5000
Si ×24 at 0.5000 0.7500 0.3750
O ×96 at 0.0915 0.1995 0.2902
Volume 227.1 Å³ per formula unit, formation energy -6954 kJ/mol
Same arrangement of atoms: Ca3Ge3Sb2O12, Er3Al3Cr2O12, Nd3Lu2Ga3O12, Ag2Ca3Si3O12

CaSc4Si4O14
Space group R3m (No. 160), 69 atoms in the conventional cell
Cell: a = 6.405 Å, c = 22.676 Å
Ca ×3 at 0.3333 0.6667 0.5830
Sc ×9 at 0.3499 0.1749 0.6653
Sc ×3 at 0.0000 0.0000 0.4797
Si ×9 at 0.9927 0.4964 0.4730
Si ×3 at 0.6667 0.3333 0.3662
O ×9 at 0.2058 0.4116 0.4884
O ×9 at 0.5175 0.0351 0.3992
O ×9 at 0.5181 0.4819 0.6234
O ×9 at 0.7977 0.2023 0.4907
O ×3 at 0.0000 0.0000 0.3919
O ×3 at 0.0000 0.0000 0.6378
Volume 268.6 Å³ per formula unit, formation energy -7044 kJ/mol